# Polymorphs of Mg14FeCd (calculated, ±10 kJ/mol)

a) P-6m2, 341.1 Å³ per formula unit, energy above the lowest 0.0 kJ/mol; a = 6.254 Å, c = 10.071 Å
   Mg: 10 to 12 Mg at 3.04–3.21 Å, 0 to 2 Fe at 3.01–3.13 Å, 0 to 2 Cd at 3.13 Å
   Cd: 12 Mg at 3.13 Å
   Fe: 12 Mg at 3.01–3.13 Å
b) Amm2, 342.4 Å³ per formula unit, energy above the lowest 4.4 kJ/mol; a = 10.064 Å, b = 6.294 Å, c = 10.812 Å
   Mg: 8 to 12 Mg at 3.04–3.23 Å, 0 to 2 Fe at 2.96–3.20 Å, 0 to 2 Cd at 2.99–3.18 Å
   Cd: 10 Mg at 2.99–3.18 Å, 2 Fe at 3.15 Å
   Fe: 10 Mg at 2.96–3.20 Å, 2 Cd at 3.15 Å

# Crystal structures (±0.03 eV per atom)

CdFeP2S6
Space group C2 (No. 5), 20 atoms in the conventional cell
Cell: a = 6.061 Å, b = 10.519 Å, c = 6.763 Å, β = 107.28 °
Cd ×2 at 0.5000 0.1678 0.5000
Fe ×2 at 0.0000 0.3268 0.5000
P ×4 at 0.0552 0.0006 0.6699
S ×4 at 0.7595 0.3449 0.7537
S ×4 at 0.2289 0.1667 0.7545
S ×4 at 0.2589 0.4905 0.7495
Volume 205.9 Å³ per formula unit, formation energy -4.91 eV per formula unit

---

CdFeS2
Space group R3m (No. 160), 12 atoms in the conventional cell
Cell: a = 3.980 Å, c = 19.606 Å
Cd ×3 at 0.3333 0.6667 0.6648
Fe ×3 at 0.0000 0.0000 0.5010
S ×3 at 0.3333 0.6667 0.5364
S ×3 at 0.0000 0.0000 0.3811
Volume 89.7 Å³ per formula unit, formation energy -2.41 eV per formula unit
Same arrangement of atoms: CuGaTe2, ZnGeAs2, MnVN2, BeZnS2

# Polymorphs of Cd3Ga (±3 kJ/mol)

A) I4/mmm, 81.8 Å³ per formula unit, energy above the lowest 0.0 kJ/mol
   Cd: 8 Cd at 3.07 Å, 4 Ga at 3.07 Å
   Cd: 4 Ga at 3.07 Å, 8 Cd at 3.07 Å
   Ga: 12 Cd at 3.07 Å

B) P6_3/mmc, 82.5 Å³ per formula unit, energy above the lowest 5.0 kJ/mol
   Cd: 8 Cd at 2.99–3.17 Å, 4 Ga at 3.00–3.16 Å
   Ga: 12 Cd at 3.00–3.16 Å

# Polymorphs of Mg6CdGa (±1.2 kcal/mol)

a) Amm2, 169.8 Å³ per formula unit, energy above the lowest 0.5 kcal/mol
   Mg: 8 Mg at 3.04–3.20 Å, 2 Ga at 3.06 Å, 2 Cd at 3.09–3.12 Å
   Mg: 10 Mg at 3.07–3.14 Å, 2 Cd at 3.09 Å
   Mg: 8 Mg at 3.06–3.20 Å, 2 Cd at 3.07 Å, 2 Ga at 3.07–3.13 Å
   Mg: 10 Mg at 3.07–3.14 Å, 2 Ga at 3.09 Å
   Cd: 10 Mg at 3.07–3.12 Å, 2 Ga at 3.24 Å
   Ga: 10 Mg at 3.06–3.13 Å, 2 Cd at 3.24 Å

b) Amm2, 169.3 Å³ per formula unit, energy above the lowest 0.0 kcal/mol
   Mg: 2 Ga at 3.07–3.11 Å, 2 Cd at 3.09 Å, 8 Mg at 3.09–3.20 Å
   Mg: 8 Mg at 3.05–3.23 Å, 2 Ga at 3.08 Å, 2 Cd at 3.09 Å
   Mg: 10 Mg at 3.07–3.20 Å, 2 Cd at 3.07 Å
   Mg: 10 Mg at 3.05–3.20 Å, 2 Ga at 3.06 Å
   Cd: 10 Mg at 3.07–3.10 Å, 2 Ga at 3.20 Å
   Ga: 10 Mg at 3.06–3.11 Å, 2 Cd at 3.20 Å

# Polymorphs of Cd3Ga2N4 (±7 meV/atom)

a) C2/c, 122.3 Å³ per formula unit, relative energy 0 meV/atom; a = 9.512 Å, b = 9.312 Å, c = 5.543 Å, β = 94.8 °
   Cd (0.112, 0.846, 0.074): 4 N at 2.18–2.66 Å, 1 Cd at 2.90 Å
   Cd (0.000, 0.621, 0.750): 4 N at 2.34–2.40 Å, 2 Cd at 2.90 Å
   Ga (0.781, 0.386, 0.610): 4 N at 1.94–2.02 Å
   N (0.109, 0.786, 0.491): 2 Ga at 1.94–2.02 Å, 3 Cd at 2.18–2.40 Å
   N (0.813, 0.428, 0.959): 2 Ga at 1.96–1.97 Å, 3 Cd at 2.21–2.66 Å
b) Pnna, 130.2 Å³ per formula unit, relative energy 24 meV/atom; a = 5.634 Å, b = 10.616 Å, c = 8.709 Å
   Cd (0.704, 0.157, 0.882): 3 N at 2.15–2.36 Å
   Cd (0.750, 0.500, 0.949): 4 N at 2.23–2.54 Å
   Ga (0.750, 0.500, 0.291): 4 N at 1.92–2.01 Å
   Ga (0.753, 0.250, 0.250): 4 N at 1.90–2.03 Å
   N (0.966, 0.389, 0.167): 2 Ga at 2.01–2.03 Å, 3 Cd at 2.23–2.54 Å
   N (0.585, 0.361, 0.383): 2 Ga at 1.90 Å, 2 Cd at 2.15 Å

# Polymorphs of Mg14CdGa

1) Amm2, 351.0 Å³ per formula unit, relative energy 5 meV/atom; a = 10.180 Å, b = 6.363 Å, c = 10.839 Å
   Mg: 8 to 12 Mg at 3.08–3.21 Å, 0 to 2 Ga at 3.05–3.20 Å, 0 to 2 Cd at 3.06–3.19 Å
   Cd: 10 Mg at 3.06–3.19 Å, 2 Ga at 3.18 Å
   Ga: 10 Mg at 3.05–3.20 Å, 2 Cd at 3.18 Å

2) P-6m2, 349.4 Å³ per formula unit, relative energy 0 meV/atom; a = 6.282 Å, c = 10.225 Å
   Mg: 10 to 12 Mg at 3.11–3.17 Å, 0 to 2 Cd at 3.14 Å, 0 to 2 Ga at 3.11–3.14 Å
   Cd: 12 Mg at 3.14 Å
   Ga: 12 Mg at 3.11–3.14 Å

# Polymorphs of CdGe3

A) Cmcm, 79.1 Å³ per formula unit, relative energy 0 meV/atom; a = 10.800 Å, b = 5.568 Å, c = 5.262 Å
   Cd (0.500, 0.131, 0.750): 6 Ge at 2.78–2.94 Å, 2 Cd at 3.01 Å
   Ge (0.735, 0.464, 0.250): 5 Ge at 2.59–2.80 Å, 1 Cd at 2.91 Å
   Ge (0.500, 0.368, 0.250): 2 Ge at 2.59 Å, 4 Cd at 2.78–2.94 Å

B) I4/mmm, 78.2 Å³ per formula unit, relative energy 86 meV/atom; a = 4.194 Å, c = 8.891 Å
   Cd (0.000, 0.000, 0.000): 12 Ge at 2.97–3.06 Å
   Ge (0.500, 0.000, 0.750): 4 Cd at 3.06 Å
   Ge (0.000, 0.000, 0.500): 4 Cd at 2.97 Å

# Polymorphs of CdGeP2

A) I-42d, 88.2 Å³ per formula unit, energy above the lowest 0 meV/atom; a = 5.720 Å, c = 10.782 Å
   Cd (0.000, 0.000, 0.500): 4 P at 2.55 Å
   Ge (0.500, 0.000, 0.750): 4 P at 2.33 Å
   P (0.750, 0.717, 0.375): 2 Ge at 2.33 Å, 2 Cd at 2.55 Å
B) Fm-3m, 71.3 Å³ per formula unit, energy above the lowest 664 meV/atom; a = 6.583 Å
   Cd (0.000, 0.000, 0.500): 8 P at 2.85 Å, 6 Ge at 3.29 Å
   Ge (0.000, 0.000, 0.000): 6 Cd at 3.29 Å
   P (0.250, 0.750, 0.750): 4 Cd at 2.85 Å
C) R3m, 91.0 Å³ per formula unit, energy above the lowest 179 meV/atom; a = 3.999 Å, c = 19.701 Å
   Cd (0.667, 0.333, 0.329): 4 P at 2.45–2.59 Å
   Ge (0.333, 0.667, 0.174): 4 P at 2.23–2.48 Å
   P (0.000, 0.000, 0.127): 3 Ge at 2.48 Å, 1 Cd at 2.59 Å
   P (0.333, 0.667, 0.287): 1 Ge at 2.23 Å, 3 Cd at 2.45 Å